# Relaxed crystal structures (computed, from a machine-learned potential, ±0.03 eV/atom)

### Ca2NiPr2MnO8
Space group Cm (No. 8), 28 atoms in the conventional cell
Cell: a = 11.906 Å, b = 5.286 Å, c = 5.444 Å, β = 90.32 °
Ca ×2 at 0.1431 0.0000 0.5105; neighbours 9 O at 2.22–3.04 Å
Ca ×2 at 0.3565 0.0000 0.0193; neighbours 9 O at 2.33–3.13 Å
Pr ×2 at 0.1384 0.5000 0.9826; neighbours 9 O at 2.33–3.12 Å
Pr ×2 at 0.3615 0.5000 0.4897; neighbours 9 O at 2.24–3.02 Å
Mn ×2 at 0.0018 0.0000 0.9991; neighbours 6 O at 1.85–2.03 Å
Ni ×2 at 0.4984 0.0000 0.4987; neighbours 6 O at 1.96–2.13 Å
O ×4 at 0.0152 0.7563 0.2417; neighbours 1 Mn at 1.85 Å, 1 Ni at 1.96 Å, 2 Pr at 2.45–2.62 Å, 2 Ca at 2.47–2.62 Å
O ×4 at 0.4856 0.2530 0.7613; neighbours 1 Mn at 1.85 Å, 1 Ni at 1.96 Å, 2 Pr at 2.46–2.55 Å, 2 Ca at 2.48–2.67 Å
O ×2 at 0.3273 0.0000 0.4485; neighbours 1 Ni at 2.05 Å, 3 Ca at 2.22–3.13 Å, 2 Pr at 2.68 Å
O ×2 at 0.3326 0.5000 0.0408; neighbours 1 Mn at 2.03 Å, 3 Pr at 2.33–3.02 Å, 2 Ca at 2.66 Å
O ×2 at 0.1758 0.5000 0.5510; neighbours 1 Ni at 2.13 Å, 3 Pr at 2.24–3.12 Å, 2 Ca at 2.68 Å
O ×2 at 0.1630 0.0000 0.9539; neighbours 1 Mn at 1.94 Å, 3 Ca at 2.33–3.04 Å, 2 Pr at 2.66 Å
Volume 171.3 Å³ per formula unit, formation energy -2.905 eV/atom

---

### RbAg3S2
Space group C2/m (No. 12), 24 atoms in the conventional cell
Cell: a = 15.993 Å, b = 4.259 Å, c = 8.658 Å, β = 114.57 °
Rb ×4 at 0.1352 0.0000 0.5453; neighbours 7 S at 3.33–3.56 Å
Ag ×4 at 0.0962 0.5000 0.1518; neighbours 3 S at 2.50–2.60 Å
Ag ×4 at 0.1874 0.5000 0.9212; neighbours 4 S at 2.47–3.17 Å
Ag ×4 at 0.0566 0.0000 0.8985; neighbours 3 S at 2.56–2.64 Å
S ×4 at 0.1972 0.0000 0.1994; neighbours 6 Ag at 2.47–3.17 Å, 3 Rb at 3.42–3.52 Å
S ×4 at 0.0177 0.5000 0.7191; neighbours 4 Ag at 2.50–2.56 Å, 4 Rb at 3.33–3.56 Å
Volume 134.1 Å³ per formula unit, formation energy -0.480 eV/atom